Crystal structure (computed, ±5 kJ/mol per atom)

### MgCe2
Space group P-6m2 (No. 187), 6 atoms in the conventional cell
Cell: a = 3.316 Å, c = 17.870 Å
Ce ×1 at 0.6667 0.3333 0.5000
Ce ×2 at 0.0000 0.0000 0.3270
Ce ×1 at 0.0000 0.0000 0.0000
Mg ×2 at 0.6667 0.3333 0.1638
Volume 85.1 Å³ per formula unit, formation energy -1 kJ/mol


Crystal structure (±0.05 eV/atom)

Mg14MnCd
Space group P-6m2 (No. 187), 16 atoms in the conventional cell
Cell: a = 6.293 Å, c = 10.172 Å
Mg ×3 at 0.0002 0.5001 0.0000; neighbours 10 Mg at 3.11–3.15 Å, 2 Mn at 3.15 Å
Mg ×3 at 0.9985 0.4993 0.5000; neighbours 10 Mg at 3.13–3.16 Å, 2 Cd at 3.15 Å
Mg ×6 at 0.1638 0.8362 0.2475; neighbours 1 Mn at 3.09 Å, 10 Mg at 3.09–3.20 Å, 1 Cd at 3.13 Å
Mg ×2 at 0.6667 0.3333 0.2492; neighbours 12 Mg at 3.12–3.15 Å
Mn ×1 at 0.0000 0.0000 0.0000; neighbours 12 Mg at 3.09–3.15 Å
Cd ×1 at 0.0000 0.0000 0.5000; neighbours 12 Mg at 3.13–3.15 Å
Volume 348.9 Å³ per formula unit, formation energy 0.015 eV/atom